Crystal structure (computed, machine-learned potential, ±3 kJ/mol per atom)

V2Ge2O7
Space group C2/c (No. 15), 44 atoms in the conventional cell
Cell: a = 7.152 Å, b = 8.245 Å, c = 9.887 Å, β = 109.53 °
V ×8 at 0.5494 0.6751 0.4808; neighbours 5 O at 1.86–2.05 Å
Ge ×8 at 0.8013 0.5005 0.7942; neighbours 4 O at 1.71–1.76 Å
O ×4 at 0.5000 0.9240 0.7500; neighbours 2 Ge at 1.74 Å
O ×8 at 0.8479 0.6798 0.8868; neighbours 1 Ge at 1.71 Å, 1 V at 1.86 Å
O ×8 at 0.7467 0.8448 0.5997; neighbours 1 Ge at 1.76 Å, 2 V at 1.89–2.05 Å
O ×8 at 0.9018 0.0199 0.8652; neighbours 1 Ge at 1.76 Å, 2 V at 1.93–2.05 Å
Volume 137.4 Å³ per formula unit, formation energy -2316 kJ/mol

* * *

Polymorphs of VGe2O6 (±7 meV/atom)

1) P2_1/c, 109.8 Å³ per formula unit, relative energy 8 meV/atom; a = 9.487 Å, b = 8.690 Å, c = 5.478 Å, β = 103.4 °
   V: 6 O at 1.74–2.09 Å
   Ge: 4 O at 1.72–1.77 Å
   O: 1 to 2 Ge at 1.72–1.77 Å, 0 to 2 V at 1.74–2.09 Å
2) P-1, 110.2 Å³ per formula unit, relative energy 0 meV/atom; a = 5.533 Å, b = 6.429 Å, c = 6.640 Å, α = 82.6 °, β = 75.0 °, γ = 75.6 °
   V: 6 O at 1.71–2.07 Å
   Ge: 4 O at 1.71–1.80 Å
   O: 1 to 2 Ge at 1.71–1.80 Å, 0 to 2 V at 1.71–2.07 Å
3) C2/c, 111.5 Å³ per formula unit, relative energy 12 meV/atom; a = 9.888 Å, b = 8.764 Å, c = 5.497 Å, β = 110.5 °
   V: 6 O at 1.81–2.11 Å
   Ge: 4 O at 1.72–1.77 Å
   O: 1 to 2 Ge at 1.72–1.77 Å, 0 to 2 V at 1.81–2.11 Å

* * *

Polymorphs of MgVGe2O6 (±1.5 kcal/mol)

1) P2_1/c, 114.1 Å³ per formula unit, energy above the lowest 2.7 kcal/mol; a = 9.768 Å, b = 9.027 Å, c = 5.340 Å, β = 104.3 °
   Mg: 6 O at 1.99–2.25 Å
   V: 6 O at 2.07–2.17 Å
   Ge: 4 O at 1.70–1.80 Å
   O: 1 to 2 Ge at 1.70–1.80 Å, 1 Mg at 1.99–2.25 Å, 0 to 2 V at 2.07–2.17 Å

2) C2/c, 109.8 Å³ per formula unit, energy above the lowest 0.0 kcal/mol; a = 9.651 Å, b = 9.003 Å, c = 5.135 Å, β = 100.1 °
   Mg: 6 O at 2.01–2.20 Å
   V: 6 O at 2.09–2.16 Å
   Ge: 4 O at 1.70–1.80 Å
   O: 1 to 2 Ge at 1.70–1.80 Å, 1 Mg at 2.01–2.20 Å, 0 to 2 V at 2.09–2.16 Å

* * *

Polymorphs of MgV2Ge4O12 (±12 kJ/mol)

1) P1, 225.4 Å³ per formula unit, relative energy 0.0 kJ/mol; a = 5.448 Å, b = 6.688 Å, c = 6.763 Å, α = 80.8 °, β = 73.5 °, γ = 73.2 °
   Mg: 6 O at 2.10–2.16 Å
   V: 6 O at 1.90–2.13 Å
   Ge: 4 O at 1.70–1.80 Å
   O: 1 to 2 Ge at 1.70–1.80 Å, 0 to 1 Mg at 2.10–2.16 Å, 0 to 2 V at 1.90–2.13 Å
2) P1, 229.6 Å³ per formula unit, relative energy 106.2 kJ/mol; a = 5.520 Å, b = 6.603 Å, c = 6.701 Å, α = 83.3 °, β = 77.5 °, γ = 74.8 °
   Mg: 5 O at 2.04–2.17 Å
   V: 6 O at 1.88–2.17 Å
   Ge: 4 to 5 O at 1.71–2.07 Å
   O: 1 to 2 Ge at 1.71–2.07 Å, 0 to 1 Mg at 2.04–2.17 Å, 0 to 2 V at 1.88–2.17 Å

* * *

Crystal structures (±3 kJ/mol per atom)

### Li2V2SiGeO10
Space group C222 (No. 21), 32 atoms in the conventional cell
Cell: a = 8.908 Å, b = 8.953 Å, c = 4.532 Å
Li ×4 at 0.5000 0.2620 0.0000; neighbours 4 O at 1.99–2.03 Å
V ×4 at 0.7500 0.2500 0.6111; neighbours 5 O at 1.59–1.89 Å
Si ×2 at 0.0000 0.0000 0.5000; neighbours 4 O at 1.63 Å
Ge ×2 at 0.5000 0.0000 0.5000; neighbours 4 O at 1.74 Å
O ×8 at 0.3975 0.3934 0.2902; neighbours 1 Si at 1.63 Å, 1 V at 1.89 Å, 1 Li at 1.99 Å
O ×4 at 0.7500 0.2500 0.2592; neighbours 1 V at 1.59 Å
O ×8 at 0.3938 0.8865 0.7320; neighbours 1 Ge at 1.74 Å, 1 V at 1.85 Å, 1 Li at 2.03 Å
Volume 180.7 Å³ per formula unit, formation energy -3727 kJ/mol

### Li4V2SiGeO10
Space group Pccm (No. 49), 36 atoms in the conventional cell
Cell: a = 4.442 Å, b = 9.082 Å, c = 9.076 Å
Li ×2 at 0.0000 0.0000 0.5000; neighbours 4 O at 2.01 Å
Li ×4 at 0.0000 0.2559 0.7500; neighbours 6 O at 2.02–2.48 Å
Li ×2 at 0.0000 0.5000 0.5000; neighbours 6 O at 2.04–2.45 Å
V ×4 at 0.5921 0.2545 0.5000; neighbours 5 O at 1.63–1.96 Å
Si ×2 at 0.5000 0.5000 0.7500; neighbours 4 O at 1.63 Å
Ge ×2 at 0.5000 0.0000 0.7500; neighbours 4 O at 1.74 Å
O ×4 at 0.2247 0.2535 0.5000; neighbours 1 V at 1.63 Å, 3 Li at 2.45–2.48 Å
O ×8 at 0.7353 0.1098 0.6429; neighbours 1 Ge at 1.74 Å, 1 V at 1.95 Å, 2 Li at 2.01 Å
O ×8 at 0.7191 0.3993 0.6471; neighbours 1 Si at 1.63 Å, 1 V at 1.96 Å, 2 Li at 2.03 Å
Volume 183.1 Å³ per formula unit, formation energy -4461 kJ/mol

* * *

Crystal structure (±0.7 kcal/mol per atom)

### LiVGeO5
Space group P2_1/m (No. 11), 16 atoms in the conventional cell
Cell: a = 4.615 Å, b = 6.341 Å, c = 6.494 Å, β = 93.70 °
Li ×2 at 0.0000 0.0000 0.0000
V ×2 at 0.6148 0.7500 0.2533
Ge ×2 at 0.5155 0.2500 0.2453
O ×2 at 0.3366 0.2500 0.4746
O ×2 at 0.2702 0.7500 0.2042
O ×4 at 0.7375 0.4719 0.2318
O ×2 at 0.2533 0.2500 0.0415
Volume 94.8 Å³ per formula unit, formation energy -408 kcal/mol

* * *

Polymorphs of V10Si3Ge3 (±7 meV/atom)

A) Fmm2, 214.8 Å³ per formula unit, energy above the lowest 0 meV/atom; a = 4.803 Å, b = 13.360 Å, c = 13.390 Å
   V: 2 to 4 Si at 2.47–2.74 Å, 1 to 4 Ge at 2.52–2.74 Å, 9 to 10 V at 2.39–3.27 Å
   Si: 10 V at 2.47–2.74 Å
   Ge: 0 to 2 Ge at 2.40 Å, 8 to 10 V at 2.52–2.74 Å
B) P-62m, 217.7 Å³ per formula unit, energy above the lowest 32 meV/atom; a = 7.185 Å, c = 4.871 Å
   V: 8 to 10 V at 2.40–3.15 Å, 2 to 3 Si at 2.49–2.69 Å, 2 to 3 Ge at 2.47–2.71 Å
   Si: 9 V at 2.49–2.69 Å
   Ge: 9 V at 2.47–2.71 Å

* * *

Polymorphs of ZnCuGe2O6 (±1.5 kcal/mol)

1) P2_1/c, 114.4 Å³ per formula unit, energy above the lowest 0.9 kcal/mol
   Zn: 4 O at 1.95–2.15 Å
   Cu: 6 O at 1.96–2.47 Å
   Ge: 4 O at 1.72–1.78 Å
   O: 1 to 2 Ge at 1.72–1.78 Å, 0 to 1 Zn at 1.95–2.15 Å, 0 to 2 Cu at 1.96–2.47 Å

2) P-1, 112.1 Å³ per formula unit, energy above the lowest 0.0 kcal/mol
   Zn: 5 O at 1.93–2.28 Å
   Cu: 6 O at 1.93–2.40 Å
   Ge: 4 O at 1.70–1.80 Å
   O: 1 to 2 Ge at 1.70–1.80 Å, 0 to 1 Zn at 1.93–2.28 Å, 0 to 2 Cu at 1.93–2.40 Å